## Crystal structures (computed, ±1.2 kcal/mol per atom)

RbFeTi3O8
Space group Cm (No. 8), 26 atoms in the conventional cell
Cell: a = 14.210 Å, b = 2.986 Å, c = 10.080 Å, β = 134.62 °
Rb ×2 at 0.5004 0.5000 0.9986; neighbours 12 O at 2.95–3.41 Å
Ti ×2 at 0.3416 0.5000 0.1731; neighbours 6 O at 1.88–2.02 Å
Ti ×2 at 0.6617 0.0000 0.5142; neighbours 6 O at 1.85–2.04 Å
Ti ×2 at 0.3355 0.0000 0.4877; neighbours 6 O at 1.93–1.99 Å
Fe ×2 at 0.6509 0.5000 0.8142; neighbours 6 O at 1.96–2.07 Å
O ×2 at 0.3348 0.0000 0.2953; neighbours 3 Ti at 1.93–1.98 Å, 1 Rb at 3.40 Å
O ×2 at 0.6686 0.0000 0.7046; neighbours 1 Ti at 1.85 Å, 2 Fe at 1.98 Å, 1 Rb at 3.37 Å
O ×2 at 0.4567 0.5000 0.6236; neighbours 2 Ti at 1.94 Å, 1 Fe at 1.96 Å, 1 Rb at 3.37 Å
O ×2 at 0.5410 0.5000 0.3749; neighbours 3 Ti at 1.94–2.02 Å, 1 Rb at 3.41 Å
O ×2 at 0.3510 0.0000 0.0576; neighbours 2 Ti at 1.95 Å, 1 Fe at 2.07 Å, 2 Rb at 2.98 Å
O ×2 at 0.6585 0.0000 0.9589; neighbours 1 Ti at 1.88 Å, 2 Fe at 2.04 Å, 2 Rb at 2.95 Å
O ×2 at 0.2054 0.5000 0.3601; neighbours 3 Ti at 1.99–2.04 Å, 2 Rb at 3.01 Å
O ×2 at 0.7940 0.5000 0.6372; neighbours 3 Ti at 1.97–2.01 Å, 2 Rb at 3.02 Å
Volume 152.2 Å³ per formula unit, formation energy -858 kcal/mol

Cs7NaSi8
Space group Pa-3 (No. 205), 64 atoms in the conventional cell
Cell: a = 13.330 Å
Cs ×24 at 0.2249 0.6863 0.4566; neighbours 6 Si at 3.60–3.85 Å, 1 Na at 3.94 Å, 8 Cs at 3.94–5.18 Å
Cs ×4 at 0.0000 0.0000 0.5000; neighbours 6 Si at 4.22 Å, 12 Cs at 4.47–5.18 Å
Na ×4 at 0.5000 0.5000 0.0000; neighbours 6 Si at 2.95 Å, 6 Cs at 3.94 Å
Si ×8 at 0.3046 0.6954 0.1954; neighbours 3 Si at 2.39 Å, 6 Cs at 3.64–3.71 Å
Si ×24 at 0.4239 0.5615 0.1988; neighbours 3 Si at 2.39–2.46 Å, 1 Na at 2.95 Å, 5 Cs at 3.60–4.22 Å
Volume 592.2 Å³ per formula unit, formation energy -47 kcal/mol

---

## Crystal structure (±5 kJ/mol per atom)

### Pd3H
Space group P-1 (No. 2), 8 atoms in the conventional cell
Cell: a = 4.823 Å, b = 4.876 Å, c = 4.879 Å, α = 60.16 °, β = 70.98 °, γ = 81.25 °
H ×2 at 0.3614 0.6793 0.5450; neighbours 4 Pd at 1.75–1.81 Å
Pd ×2 at 0.7540 0.3329 0.0696; neighbours 1 H at 1.75 Å
Pd ×2 at 0.2465 0.0156 0.2380; neighbours 1 H at 1.75 Å
Pd ×2 at 0.2409 0.3252 0.5854; neighbours 2 H at 1.80 Å
Volume 47.1 Å³ per formula unit, formation energy -6 kJ/mol